# Polymorphs of Ba3Fe2TiO9 (calculated, ±2 kcal/mol)

a) P-3m1, 191.8 Å³ per formula unit, energy above the lowest 1.0 kcal/mol; a = 5.662 Å, c = 13.814 Å
   Ba: 12 O at 2.80–2.95 Å
   Ti: 6 O at 1.87–2.06 Å, 1 Fe at 2.68 Å
   Fe: 6 O at 1.88–2.03 Å, 0 to 1 Ti at 2.68 Å
   O: 0 to 1 Ti at 1.87–2.06 Å, 1 to 2 Fe at 1.88–2.03 Å, 4 Ba at 2.80–2.95 Å

b) P6_3mc, 192.0 Å³ per formula unit, energy above the lowest 0.0 kcal/mol; a = 5.661 Å, c = 13.834 Å
   Ba: 12 O at 2.75–2.98 Å
   Ti: 6 O at 1.87–2.07 Å, 1 Fe at 2.68 Å
   Fe: 6 O at 1.88–2.03 Å, 0 to 1 Ti at 2.68 Å
   O: 1 to 2 Fe at 1.88–2.03 Å, 4 Ba at 2.75–2.98 Å, 0 to 1 Ti at 1.87–2.07 Å

---

# Polymorphs of Ba3Fe3O8 (±9 kJ/mol)

1) Cm, 195.7 Å³ per formula unit, energy above the lowest 64.5 kJ/mol
   Ba: 10 to 12 O at 2.66–3.10 Å
   Fe: 5 to 6 O at 1.82–2.11 Å, 0 to 1 Fe at 2.48–2.65 Å
   O: 2 Fe at 1.82–2.11 Å, 4 Ba at 2.66–3.10 Å
2) P1, 194.9 Å³ per formula unit, energy above the lowest 0.0 kJ/mol
   Ba: 9 to 12 O at 2.58–3.63 Å
   Fe: 4 to 6 O at 1.77–2.47 Å
   O: 1 to 2 Fe at 1.77–2.47 Å, 3 to 4 Ba at 2.58–3.63 Å

---

# Polymorphs of Ba3FeS5 (±7 meV/atom)

1) P-6, 218.0 Å³ per formula unit, energy above the lowest 7 meV/atom; a = 9.187 Å, c = 17.892 Å
   Ba: 9 S at 2.96–3.70 Å
   Fe: 6 S at 2.47–2.62 Å
   S: 0 to 1 S at 2.13–2.16 Å, 5 to 6 Ba at 2.96–3.70 Å, 0 to 2 Fe at 2.47–2.62 Å

2) Pnma, 237.4 Å³ per formula unit, energy above the lowest 0 meV/atom; a = 11.456 Å, b = 9.672 Å, c = 8.571 Å
   Ba: 8 to 9 S at 3.05–3.86 Å
   Fe: 4 S at 2.21–2.23 Å
   S: 0 to 1 Fe at 2.21–2.23 Å, 5 to 6 Ba at 3.05–3.86 Å

---

# Polymorphs of Ba3GeO5 (±6 kJ/mol)

A) I4/mcm, 152.8 Å³ per formula unit, relative energy 1.0 kJ/mol; a = 7.273 Å, c = 11.552 Å
   Ba: 8 to 10 O at 2.62–3.03 Å
   Ge: 4 O at 1.75 Å
   O: 0 to 1 Ge at 1.75 Å, 5 to 6 Ba at 2.62–3.03 Å

B) R3m, 170.9 Å³ per formula unit, relative energy 49.3 kJ/mol; a = 7.933 Å, c = 28.229 Å
   Ba: 6 O at 2.66–2.76 Å
   Ge: 4 O at 1.75–1.77 Å
   O: 0 to 1 Ge at 1.75–1.77 Å, 3 to 6 Ba at 2.66–2.76 Å

C) P4/ncc, 153.7 Å³ per formula unit, relative energy 0.0 kJ/mol; a = 7.279 Å, c = 11.603 Å
   Ba: 8 to 10 O at 2.63–3.18 Å
   Ge: 4 O at 1.76 Å
   O: 5 to 6 Ba at 2.63–3.18 Å, 0 to 1 Ge at 1.76 Å

D) R3m, 172.2 Å³ per formula unit, relative energy 56.9 kJ/mol; a = 7.928 Å, c = 28.473 Å
   Ba: 6 O at 2.63–2.92 Å
   Ge: 4 O at 1.75–1.77 Å
   O: 0 to 1 Ge at 1.75–1.77 Å, 3 to 6 Ba at 2.63–2.92 Å

---

# Polymorphs of Ba3In2WO9 (±2 kcal/mol)

1) P-3m1, 212.5 Å³ per formula unit, relative energy 2.8 kcal/mol
   Ba: 12 O at 2.81–3.02 Å
   In: 6 O at 2.07–2.21 Å
   W: 6 O at 1.92 Å
   O: 0 to 1 W at 1.92 Å, 1 to 2 In at 2.07–2.21 Å, 4 Ba at 2.81–3.02 Å
2) Immm, 212.7 Å³ per formula unit, relative energy 0.0 kcal/mol
   Ba: 12 O at 2.80–3.03 Å
   In: 6 O at 2.01–2.24 Å
   W: 6 O at 1.90–1.94 Å
   O: 0 to 1 W at 1.90–1.94 Å, 1 to 2 In at 2.01–2.24 Å, 4 Ba at 2.80–3.03 Å

---

# Polymorphs of Ba3Ir2H12 (±7 meV/atom)

a) P1, 229.7 Å³ per formula unit, relative energy 159 meV/atom; a = 5.289 Å, b = 6.768 Å, c = 7.002 Å, α = 95.2 °, β = 90.0 °, γ = 113.0 °
   Ba: 11 to 13 H at 2.47–3.51 Å
   H: 0 to 1 Ir at 1.60–1.69 Å, 2 to 4 Ba at 2.47–3.51 Å
   Ir: 5 to 6 H at 1.60–1.69 Å

b) P-3m1, 223.4 Å³ per formula unit, relative energy 0 meV/atom; a = 5.426 Å, c = 8.762 Å
   Ba: 12 to 18 H at 2.72–3.51 Å
   H: 1 Ir at 1.66–1.69 Å, 3 to 4 Ba at 2.72–3.51 Å
   Ir: 6 H at 1.66–1.69 Å